# Relaxed crystal structure (computed, ±0.7 kcal/mol per atom)

### LiV2F7
Space group Pnma (No. 62), 40 atoms in the conventional cell
Cell: a = 11.376 Å, b = 7.241 Å, c = 5.190 Å
Li ×4; neighbours 6 F at 1.87–2.06 Å
V ×8; neighbours 7 F at 1.98–2.03 Å
F ×8; neighbours 2 V at 1.99–2.02 Å, 1 Li at 2.01 Å
F ×4; neighbours 1 Li at 1.87 Å, 2 V at 2.03 Å
F ×4; neighbours 2 V at 1.98 Å
F ×4; neighbours 1 Li at 1.94 Å, 2 V at 1.98 Å
F ×8; neighbours 2 V at 1.99–2.01 Å, 1 Li at 2.06 Å
Volume 106.9 Å³ per formula unit, formation energy -716 kcal/mol